Relaxed crystal structure (calculated, from a machine-learned potential, ±0.03 eV per atom)

Rb2PrO3
Space group Fddd (No. 70), 96 atoms in the conventional cell, origin choice 2
Cell: a = 7.745 Å, b = 10.522 Å, c = 21.348 Å
Rb ×16 at 0.6250 0.1250 0.8669
Rb ×16 at 0.8750 0.8750 0.7992
Pr ×16 at 0.8750 0.8750 0.4601
O ×16 at 0.2012 0.8750 0.8750
O ×32 at 0.8427 0.5961 0.7767
Volume 108.7 Å³ per formula unit, formation energy -14.29 eV per formula unit


Relaxed crystal structure (±0.7 kcal/mol per atom)

### RbPrW2O8
Space group Pbcn (No. 60), 48 atoms in the conventional cell
Cell: a = 5.235 Å, b = 18.664 Å, c = 8.105 Å
Rb ×4 at 0.0000 0.7347 0.7500
Pr ×4 at 0.0000 0.4895 0.7500
W ×8 at 0.0099 0.1010 0.5344
O ×8 at 0.1105 0.1875 0.9640
O ×8 at 0.2857 0.3987 0.8598
O ×8 at 0.2546 0.4648 0.5079
O ×8 at 0.2322 0.0911 0.7066
Volume 198.0 Å³ per formula unit, formation energy -741 kcal/mol